# Solid-state reactions, energies at 0 K (calculated, from a machine-learned potential)

3 SrF2 + 2 YBr3 -> 3 SrBr2 + 2 YF3   -235 ± 12 kJ/mol
Ca3N2 + La2S3 -> 3 CaS + 2 LaN   -362 ± 30 kJ/mol
Li2Te + 2 AgF -> 2 LiF + Ag2Te   -517 ± 20 kJ/mol
3 ZnO + 2 GdCl3 -> 3 ZnCl2 + Gd2O3   -11 ± 20 kJ/mol
3 K2Te + 2 GdCl3 -> 6 KCl + Gd2Te3   -351 ± 50 kJ/mol
3 K2O + 2 Ag3N -> 2 K3N + 3 Ag2O   681 ± 60 kJ/mol
3 ZnSe + Al2S3 -> 3 ZnS + Al2Se3   58 ± 30 kJ/mol
Li2Se + ZnTe -> Li2Te + ZnSe   12 ± 14 kJ/mol
3 BaO + 2 NdF3 -> 3 BaF2 + Nd2O3   -392 ± 20 kJ/mol
2 KBr + Cs2O -> K2O + 2 CsBr   -37 ± 11 kJ/mol

3 ZnI2 + Ga2S3 = 3 ZnS + 2 GaI3
Formation energies (kJ/mol): ZnI2 -217.1; Ga2S3 -418.4; ZnS -201.9; GaI3 -224.8.
ΔE = 3×(-201.9) + 2×(-224.8) − 3×(-217.1) − 1×(-418.4) ≈ 14 ± 30 kJ/mol

4 Li3N + 3 ZrTe2 = 6 Li2Te + Zr3N4
Formation energies (kJ/mol): Li3N -167.8; ZrTe2 -297.1; Li2Te -347.7; Zr3N4 -1137.0.
ΔE = 6×(-347.7) + 1×(-1137.0) − 4×(-167.8) − 3×(-297.1) ≈ -1661 ± 80 kJ/mol

3 BeSe + 2 NdN = Be3N2 + Nd2Se3
Formation energies (kJ/mol): BeSe -203; NdN -305; Be3N2 -601; Nd2Se3 -1064.
ΔE = 1×(-601) + 1×(-1064) − 3×(-203) − 2×(-305) = -446 ± 30 kJ/mol

3 BaO + Nd2Se3 = 3 BaSe + Nd2O3
Formation energies (kJ/mol): BaO -553; Nd2Se3 -1064; BaSe -462; Nd2O3 -1807.
ΔE = 3×(-462) + 1×(-1807) − 3×(-553) − 1×(-1064) = -470 ± 30 kJ/mol

K2O + CaF2 = 2 KF + CaO
Formation energies (kJ/mol): K2O -350.1; CaF2 -1232.7; KF -568.1; CaO -635.3.
ΔE = 2×(-568.1) + 1×(-635.3) − 1×(-350.1) − 1×(-1232.7) ≈ -189 ± 10 kJ/mol

BeBr2 + MgTe = BeTe + MgBr2
Formation energies (kJ/mol): BeBr2 -354; MgTe -208; BeTe -108; MgBr2 -512.
ΔE = 1×(-108) + 1×(-512) − 1×(-354) − 1×(-208) = -58 ± 14 kJ/mol

Y2Te3 + La2S3 -> Y2S3 + La2Te3   -45 ± 30 kJ/mol
K2Se + CdI2 -> 2 KI + CdSe   -227 ± 17 kJ/mol

Na2Se + BaS -> Na2S + BaSe   0.07 ± 0.15 eV
Y2Se3 + 2 LuCl3 -> 2 YCl3 + Lu2Se3   -0.96 ± 0.4 eV
2 Gd2O3 + 3 HfTe2 -> 2 Gd2Te3 + 3 HfO2   -4.25 ± 0.6 eV
2 AgI + BaS -> Ag2S + BaI2   -0.44 ± 0.14 eV
Zn3N2 + 2 YCl3 -> 3 ZnCl2 + 2 YN   0.57 ± 0.4 eV
MgO + SrF2 -> MgF2 + SrO   1.19 ± 0.08 eV
AlF3 + ScI3 -> AlI3 + ScF3   0.63 ± 0.06 eV
Ga2S3 + 2 LuI3 -> 2 GaI3 + Lu2S3   -0.45 ± 0.3 eV

Al2Se3 + Sc2S3 → Al2S3 + Sc2Se3   -3 ± 7 kcal/mol
3 BeF2 + Sr3N2 → Be3N2 + 3 SrF2   -216 ± 11 kcal/mol

2 NaCl + MgI2 -> 2 NaI + MgCl2   −7 ± 1.2 kcal/mol
Al2Te3 + Nd2Se3 -> Al2Se3 + Nd2Te3   −1 ± 7 kcal/mol
2 GaBr3 + Nd2Se3 -> Ga2Se3 + 2 NdBr3   −55 ± 9 kcal/mol
3 Ag2Te + 2 NdN -> 2 Ag3N + Nd2Te3   123 ± 10 kcal/mol
2 BeBr2 + ZrF4 -> 2 BeF2 + ZrBr4   −33 ± 1.8 kcal/mol
4 LiI + HfCl4 -> 4 LiCl + HfI4   −11 ± 2 kcal/mol